# Crystal structures (computed, ±1.2 kcal/mol per atom)

### CeH12N5F4
Space group P1 (No. 1), 88 atoms in the conventional cell
Cell: a = 7.318 Å, b = 8.168 Å, c = 12.709 Å, α = 93.65 °, β = 91.53 °, γ = 91.48 °
Ce: neighbours 6 to 7 F at 2.27–2.59 Å, 2 N at 2.69–3.41 Å
H: neighbours 1 N at 1.01–1.05 Å
N: neighbours 2 to 4 H at 1.01–1.05 Å, 0 to 1 N at 1.44–1.47 Å, 0 to 1 Ce at 2.69–3.41 Å
F: neighbours 1 to 2 Ce at 2.27–2.59 Å
Volume 189.4 Å³ per formula unit, formation energy -533 kcal/mol

### Li5Ni3Sn2O10
Space group P-1 (No. 2), 20 atoms in the conventional cell
Cell: a = 5.119 Å, b = 5.136 Å, c = 7.848 Å, α = 101.30 °, β = 108.02 °, γ = 100.66 °
Li ×1 at 0.5000 0.5000 0.5000; neighbours 6 O at 2.05–2.35 Å
Li ×2 at 0.0802 0.7699 0.5946; neighbours 6 O at 1.96–2.24 Å
Li ×2 at 0.7062 0.5829 0.2035; neighbours 6 O at 2.05–2.23 Å
Ni ×1 at 0.5000 0.0000 0.0000; neighbours 6 O at 1.90–2.15 Å
Ni ×2 at 0.1019 0.2976 0.1000; neighbours 6 O at 2.04–2.20 Å
Sn ×2 at 0.2920 0.8940 0.3009; neighbours 6 O at 1.99–2.08 Å
O ×2 at 0.9076 0.9458 0.1464; neighbours 3 Ni at 2.05–2.15 Å, 1 Sn at 2.06 Å, 2 Li at 2.15–2.23 Å
O ×2 at 0.3040 0.6782 0.0507; neighbours 3 Ni at 1.95–2.20 Å, 1 Sn at 2.08 Å, 2 Li at 2.15–2.23 Å
O ×2 at 0.6860 0.8568 0.4554; neighbours 2 Sn at 2.04–2.07 Å, 4 Li at 2.05–2.24 Å
O ×2 at 0.5148 0.7823 0.7797; neighbours 2 Ni at 1.90–2.05 Å, 3 Li at 2.05–2.35 Å, 1 Sn at 2.08 Å
O ×2 at 0.1057 0.5449 0.3393; neighbours 4 Li at 1.96–2.16 Å, 1 Sn at 1.99 Å, 1 Ni at 2.04 Å
Volume 185.6 Å³ per formula unit, formation energy -850 kcal/mol

### NdCo4P12
Space group Im-3 (No. 204), 34 atoms in the conventional cell
Cell: a = 7.769 Å
Nd ×2 at 0.5000 0.5000 0.5000; neighbours 12 P at 2.98 Å, 8 Co at 3.36 Å
Co ×8 at 0.2500 0.2500 0.2500; neighbours 6 P at 2.25 Å, 2 Nd at 3.36 Å
P ×24 at 0.5000 0.3531 0.1463; neighbours 2 Co at 2.25 Å, 2 P at 2.27 Å, 1 Nd at 2.98 Å
Volume 234.5 Å³ per formula unit, formation energy -233 kcal/mol
Same arrangement of atoms: LaOs4As12, NdFe4As12, YbFe4Sb12, LaFe4As12

### CsRbK2
Space group Fm-3m (No. 225), 16 atoms in the conventional cell
Cell: a = 10.950 Å
Cs ×4 at 0.0000 0.0000 0.0000; neighbours 8 K at 4.74 Å, 6 Rb at 5.48 Å
K ×8 at 0.2500 0.2500 0.7500; neighbours 4 Rb at 4.74 Å, 4 Cs at 4.74 Å
Rb ×4 at 0.5000 0.0000 0.0000; neighbours 8 K at 4.74 Å, 6 Cs at 5.48 Å
Volume 328.3 Å³ per formula unit, formation energy 1 kcal/mol
Same arrangement of atoms: DyAgHg2, BaHg2Pb, Mg2LaAc, PmSmHg2

### ReC4N8S4Cl8O3
Space group P-1 (No. 2), 56 atoms in the conventional cell
Cell: a = 9.036 Å, b = 9.964 Å, c = 14.462 Å, α = 82.64 °, β = 80.82 °, γ = 70.75 °
Re ×2 at 0.8640 0.9472 0.3128; neighbours 6 Cl at 2.25–2.30 Å
C ×2 at 0.9309 0.4551 0.4053; neighbours 2 N at 1.23 Å
C ×2 at 0.0606 0.6332 0.8823; neighbours 2 N at 1.23 Å
C ×2 at 0.2553 0.9668 0.9823; neighbours 2 N at 1.23 Å
C ×2 at 0.7169 0.8833 0.7053; neighbours 2 N at 1.23 Å
S ×2 at 0.5603 0.4112 0.4059; neighbours 1 S at 1.89 Å, 1 Cl at 2.09 Å
S ×2 at 0.5627 0.5507 0.8919; neighbours 1 S at 1.89 Å, 1 Cl at 2.09 Å
S ×2 at 0.5830 0.6304 0.9990; neighbours 1 S at 1.89 Å
S ×2 at 0.5740 0.3227 0.5289; neighbours 1 S at 1.89 Å
N ×2 at 0.9582 0.6538 0.5809; neighbours 1 C at 1.23 Å
N ×2 at 0.0182 0.3405 0.0406; neighbours 1 C at 1.23 Å
N ×2 at 0.8035 0.1227 0.0319; neighbours 1 C at 1.23 Å
N ×2 at 0.3118 0.0198 0.3576; neighbours 1 C at 1.23 Å
N ×2 at 0.8191 0.5635 0.3920; neighbours 1 C at 1.23 Å
N ×2 at 0.1389 0.6061 0.8056; neighbours 1 C at 1.23 Å
N ×2 at 0.3136 0.0558 0.9974; neighbours 1 C at 1.23 Å
N ×2 at 0.7463 0.7873 0.7686; neighbours 1 C at 1.23 Å
Cl ×2 at 0.6864 0.8972 0.4286; neighbours 1 Re at 2.25 Å
Cl ×2 at 0.1754 0.2012 0.7829; neighbours 1 Re at 2.29 Å
Cl ×2 at 0.7700 0.3868 0.8551; neighbours 1 S at 2.09 Å
Cl ×2 at 0.3493 0.4157 0.3623; neighbours 1 S at 2.09 Å
Cl ×2 at 0.9122 0.0957 0.4023; neighbours 1 Re at 2.27 Å
Cl ×2 at 0.9581 0.0002 0.8062; neighbours 1 Re at 2.29 Å
Cl ×2 at 0.0636 0.7615 0.3691; neighbours 1 Re at 2.29 Å
Cl ×2 at 0.6658 0.1334 0.2529; neighbours 1 Re at 2.30 Å
O ×2 at 0.4599 0.7670 0.2429; neighbours 2 O at 1.26 Å
O ×2 at 0.5438 0.6390 0.2312; neighbours 1 O at 1.27 Å
O ×2 at 0.4464 0.8541 0.1706; neighbours 1 O at 1.26 Å
Volume 604.8 Å³ per formula unit, formation energy 358 kcal/mol

### MgCo4O8
Space group R3m (No. 160), 39 atoms in the conventional cell
Cell: a = 5.633 Å, c = 14.254 Å
Mg ×3 at 0.3333 0.6667 0.1668; neighbours 6 O at 2.01–2.04 Å
Co ×9 at 0.1710 0.8290 0.3311; neighbours 6 O at 1.81–1.96 Å
Co ×3 at 0.0000 0.0000 0.1222; neighbours 4 O at 1.86–1.94 Å
O ×3 at 0.6667 0.3333 0.0671; neighbours 3 Co at 1.87 Å
O ×9 at 0.0272 0.5136 0.2644; neighbours 2 Co at 1.81 Å, 1 Mg at 2.04 Å
O ×9 at 0.1776 0.8224 0.0747; neighbours 3 Co at 1.86–1.94 Å, 1 Mg at 2.01 Å
O ×3 at 0.0000 0.0000 0.2584; neighbours 4 Co at 1.94–1.96 Å
Volume 130.6 Å³ per formula unit, formation energy -404 kcal/mol
Same arrangement of atoms: In4SnS8


NaAg2Sn
Space group Fm-3m (No. 225), 16 atoms in the conventional cell
Cell: a = 6.772 Å
Na ×4 at 0.0000 0.0000 0.5000; neighbours 8 Ag at 2.93 Å, 6 Sn at 3.39 Å
Ag ×8 at 0.2500 0.7500 0.7500; neighbours 4 Na at 2.93 Å, 4 Sn at 2.93 Å, 6 Ag at 3.39 Å
Sn ×4 at 0.0000 0.5000 0.5000; neighbours 8 Ag at 2.93 Å, 6 Na at 3.39 Å
Volume 77.6 Å³ per formula unit, formation energy -8 kcal/mol

---

Li
Space group R-3m (No. 166), 9 atoms in the conventional cell
Cell: a = 3.070 Å, c = 22.558 Å
Li ×6 at 0.0000 0.0000 0.7776; neighbours 12 Li at 3.07 Å
Li ×3 at 0.0000 0.0000 0.0000; neighbours 12 Li at 3.07 Å
Volume 20.5 Å³ per formula unit, formation energy 0 kcal/mol

---

Cs2AgCl3
Space group Pnma (No. 62), 24 atoms in the conventional cell
Cell: a = 13.071 Å, b = 4.511 Å, c = 13.600 Å
Cs ×4 at 0.1725 0.2500 0.0195; neighbours 8 Cl at 3.44–4.43 Å
Cs ×4 at 0.5117 0.2500 0.8266; neighbours 7 Cl at 3.43–3.49 Å
Ag ×4 at 0.2545 0.2500 0.3011; neighbours 4 Cl at 2.56–2.61 Å
Cl ×4 at 0.1368 0.2500 0.4515; neighbours 1 Ag at 2.56 Å, 5 Cs at 3.43–3.49 Å
Cl ×4 at 0.4416 0.2500 0.3598; neighbours 1 Ag at 2.57 Å, 5 Cs at 3.44–3.47 Å
Cl ×4 at 0.2759 0.2500 0.7095; neighbours 2 Ag at 2.61 Å, 5 Cs at 3.47–4.43 Å
Volume 200.5 Å³ per formula unit, formation energy -245 kcal/mol

---

Na10In4Hf4Si7S5O48
Space group P1 (No. 1), 234 atoms in the conventional cell
Cell: a = 8.943 Å, b = 15.526 Å, c = 22.391 Å, α = 89.76 °, β = 89.73 °, γ = 89.89 °
Na: neighbours 4 to 8 O at 2.23–3.05 Å
Hf: neighbours 6 to 7 O at 1.93–2.45 Å
In: neighbours 6 O at 1.99–2.61 Å
Si: neighbours 4 O at 1.58–1.67 Å
S: neighbours 4 O at 1.44–1.50 Å
O: neighbours 0 to 1 S at 1.44–1.50 Å, 0 to 1 In at 1.99–2.61 Å, 0 to 4 Na at 2.23–3.05 Å, 0 to 1 Si at 1.58–1.67 Å, 0 to 1 Hf at 1.93–2.45 Å
Volume 1036.4 Å³ per formula unit, formation energy -4545 kcal/mol